## Crystal structures of LiVC2O6 (calculated, machine-learned potential, ±1.5 kcal/mol)

A) R-3, 90.2 Å³ per formula unit, relative energy 0.0 kcal/mol
   Li: 6 O at 2.14 Å
   V: 6 O at 2.01 Å
   C: 3 O at 1.28 Å
   O: 1 C at 1.28 Å, 1 V at 2.01 Å, 1 Li at 2.14 Å

B) P-1, 111.7 Å³ per formula unit, relative energy 18.7 kcal/mol
   Li: 4 O at 1.88–2.17 Å
   V: 6 to 7 O at 1.91–2.21 Å
   C: 3 O at 1.24–1.30 Å
   O: 1 C at 1.24–1.30 Å, 1 to 2 V at 1.91–2.21 Å, 0 to 1 Li at 1.88–2.17 Å

C) I-42d, 119.3 Å³ per formula unit, relative energy 17.3 kcal/mol
   Li: 4 O at 1.88–1.92 Å
   V: 6 O at 1.92–2.07 Å
   C: 3 O at 1.25–1.29 Å
   O: 1 C at 1.25–1.29 Å, 0 to 1 Li at 1.88–1.92 Å, 1 V at 1.92–2.07 Å